Relaxed crystal structures (calculated, from a machine-learned potential, ±0.07 eV per atom)

NbTe
Space group P-6m2 (No. 187), 2 atoms in the conventional cell
Cell: a = 3.631 Å, c = 3.695 Å
Nb ×1 at 0.6667 0.3333 0.0000
Te ×1 at 0.3333 0.6667 0.5000
Volume 42.2 Å³ per formula unit, formation energy -0.59 eV per formula unit
Same arrangement of atoms: TiO, NbP

Nb12TlTe16
Space group P-6 (No. 174), 58 atoms in the conventional cell
Cell: a = 10.657 Å, c = 14.524 Å
Nb ×6 at 0.4355 0.1525 0.2500
Nb ×3 at 0.4352 0.1528 0.5000
Nb ×3 at 0.4352 0.1529 0.0000
Nb ×6 at 0.8239 0.0553 0.3749
Nb ×6 at 0.8239 0.0553 0.8749
Tl ×2 at 0.3333 0.6667 0.7509
Te ×6 at 0.3983 0.3924 0.2500
Te ×3 at 0.3972 0.3937 0.5000
Te ×3 at 0.3973 0.3938 0.0000
Te ×2 at 0.6667 0.3333 0.3751
Te ×2 at 0.6667 0.3333 0.8751
Te ×6 at 0.6659 0.7315 0.3753
Te ×6 at 0.6658 0.7315 0.8753
Te ×2 at 0.0000 0.0000 0.2500
Te ×1 at 0.0000 0.0000 0.5000
Te ×1 at 0.0000 0.0000 0.0000
Volume 714.2 Å³ per formula unit, formation energy -16.96 eV per formula unit

Nb12TlTe16
Space group Cm (No. 8), 58 atoms in the conventional cell
Cell: a = 21.312 Å, b = 7.261 Å, c = 10.658 Å, β = 120.00 °
Nb ×2 at 0.8829 0.0000 0.8978
Nb ×2 at 0.8812 0.5000 0.8981
Nb ×2 at 0.6761 0.0000 0.6167
Nb ×2 at 0.6761 0.5000 0.6153
Nb ×2 at 0.8181 0.0000 0.4877
Nb ×2 at 0.8159 0.5000 0.4844
Nb ×4 at 0.8703 0.7462 0.1019
Nb ×4 at 0.5741 0.2487 0.3886
Nb ×4 at 0.9307 0.7534 0.5095
Tl ×2 at 0.6247 0.0000 0.9992
Te ×2 at 0.9584 0.5000 0.3347
Te ×2 at 0.9583 0.0000 0.3320
Te ×4 at 0.7917 0.2498 0.6667
Te ×2 at 0.7604 0.5000 0.9355
Te ×2 at 0.7632 0.0000 0.9358
Te ×2 at 0.6565 0.5000 0.3361
Te ×2 at 0.6581 0.0000 0.3401
Te ×2 at 0.9545 0.5000 0.7239
Te ×2 at 0.9576 0.0000 0.7290
Te ×4 at 0.9912 0.2507 0.0649
Te ×4 at 0.5926 0.7490 0.6674
Te ×4 at 0.7913 0.2501 0.2677
Volume 714.2 Å³ per formula unit, formation energy -16.97 eV per formula unit

Th3Nb
Space group P6_3/mmc (No. 194), 8 atoms in the conventional cell
Cell: a = 6.775 Å, c = 5.720 Å
Th ×6 at 0.1739 0.3479 0.2500
Nb ×2 at 0.3333 0.6667 0.7500
Volume 113.7 Å³ per formula unit, formation energy 1.14 eV per formula unit

TiNb
Space group Cmmm (No. 65), 4 atoms in the conventional cell
Cell: a = 3.302 Å, b = 4.596 Å, c = 4.617 Å
Ti ×2 at 0.5000 0.0000 0.0000
Nb ×2 at 0.0000 0.0000 0.5000
Volume 35.0 Å³ per formula unit, formation energy 0.14 eV per formula unit

Ti3Nb
Space group Pm-3m (No. 221), 4 atoms in the conventional cell
Cell: a = 4.134 Å
Ti ×3 at 0.0000 0.5000 0.5000
Nb ×1 at 0.0000 0.0000 0.0000
Volume 70.6 Å³ per formula unit, formation energy 0.41 eV per formula unit
Same arrangement of atoms: K3Mo, KCa3, CdBi3, KCe3